# Isostructural K2LiJCl6, J = La, Ce, Nd, Sm, Eu, Gd, Tb, Er, Tm and Lu, Fm-3m (No. 225) (calculated, from a machine-learned potential, ±3 kJ/mol per atom)

| compound | a (Å) | formation energy (kJ/mol) |
| --- | --- | --- |
| K2LiLaCl6 | 10.448 | -2275 |
| K2LiCeCl6 | 10.392 | -2279 |
| K2LiNdCl6 | 10.325 | -2277 |
| K2LiSmCl6 | 10.274 | -2282 |
| K2LiEuCl6 | 10.257 | -2194 |
| K2LiGdCl6 | 10.236 | -2285 |
| K2LiTbCl6 | 10.206 | -2295 |
| K2LiErCl6 | 10.140 | -2316 |
| K2LiTmCl6 | 10.117 | -2311 |
| K2LiLuCl6 | 10.080 | -2306 |

* * *

# Isostructural A2LiMnF6, A = Na, K and Rb, I4/mmm (No. 139) (±0.03 eV/atom)

- Na2LiMnF6: a 5.342 Å, c 7.969 Å, volume per formula unit 113.7 Å³, A–F distance 2.67 Å, formation energy from the elements -2.927 eV/atom
- K2LiMnF6: a 5.562 Å, c 8.091 Å, volume per formula unit 125.1 Å³, A–F distance 2.78 Å, formation energy from the elements -3.039 eV/atom
- Rb2LiMnF6: a 5.797 Å, c 8.111 Å, volume per formula unit 136.3 Å³, A–F distance 2.89 Å, formation energy from the elements -3.020 eV/atom